Relaxed crystal structure (computed, ±1.2 kcal/mol per atom)

### WN2
Space group Fd-3m (No. 227), 24 atoms in the conventional cell
Cell: a = 8.509 Å
W ×8; neighbours 4 N at 1.84 Å
N ×16; neighbours 2 W at 1.84 Å
Volume 77.0 Å³ per formula unit, formation energy 9 kcal/mol